## Crystal structures (calculated, machine-learned potential, ±0.03 eV/atom)

### Ba3MgTa2O9
Space group P-3m1 (No. 164), 15 atoms in the conventional cell
Cell: a = 5.752 Å, c = 7.067 Å
Ba ×2 at 0.3333 0.6667 0.1643; neighbours 12 O at 2.88–2.90 Å
Ba ×1 at 0.0000 0.0000 0.5000; neighbours 12 O at 2.86 Å
Mg ×1 at 0.0000 0.0000 0.0000; neighbours 6 O at 2.11 Å
Ta ×2 at 0.3333 0.6667 0.6776; neighbours 6 O at 1.92–2.08 Å
O ×6 at 0.8286 0.1714 0.1748; neighbours 1 Ta at 1.92 Å, 1 Mg at 2.11 Å, 4 Ba at 2.86–2.89 Å
O ×3 at 0.5000 0.0000 0.5000; neighbours 2 Ta at 2.08 Å, 4 Ba at 2.88–2.90 Å
Volume 202.5 Å³ per formula unit, formation energy -3.377 eV/atom
Same arrangement of atoms: Sr3Fe2TeO9, Ba3CdTa2O9, Ba3In2WO9, Ba3In2UO9

---

### Ba4MgTa10O30
Space group Cm (No. 8), 90 atoms in the conventional cell
Cell: a = 17.036 Å, b = 10.164 Å, c = 7.761 Å, β = 117.09 °
Ba ×2 at 0.4496 0.0000 0.9478; neighbours 15 O at 2.65–3.47 Å
Ba ×2 at 0.4627 0.0000 0.4617; neighbours 15 O at 2.78–3.63 Å
Ba ×2 at 0.0528 0.0000 0.0513; neighbours 15 O at 2.64–3.39 Å
Ba ×2 at 0.0420 0.0000 0.5410; neighbours 13 O at 2.71–3.53 Å
Mg ×2 at 0.7272 0.0000 0.7277; neighbours 6 O at 2.11–2.18 Å
Ta ×4 at 0.6235 0.1878 0.3731; neighbours 6 O at 1.88–2.11 Å
Ta ×4 at 0.6235 0.1877 0.8748; neighbours 6 O at 1.88–2.11 Å
Ta ×2 at 0.2544 0.0000 0.9945; neighbours 6 O at 1.89–2.03 Å
Ta ×2 at 0.2533 0.0000 0.4953; neighbours 6 O at 1.91–2.02 Å
Ta ×4 at 0.3751 0.6831 0.1243; neighbours 6 O at 1.90–2.12 Å
Ta ×4 at 0.3750 0.6830 0.6253; neighbours 6 O at 1.90–2.12 Å
O ×4 at 0.1609 0.8699 0.4434; neighbours 2 Ta at 1.95 Å, 2 Ba at 2.80–3.05 Å
O ×4 at 0.1602 0.8700 0.8802; neighbours 2 Ta at 1.95 Å, 2 Ba at 2.81–3.01 Å
O ×4 at 0.6313 0.2067 0.1321; neighbours 2 Ta at 1.94 Å, 2 Ba at 3.21–3.47 Å
O ×4 at 0.6237 0.1392 0.6244; neighbours 2 Ta at 2.01 Å, 1 Mg at 2.11 Å, 1 Ba at 2.82 Å
O ×4 at 0.3499 0.8704 0.5792; neighbours 2 Ta at 1.95–1.97 Å, 2 Ba at 2.80–2.89 Å
O ×4 at 0.3498 0.8702 0.1227; neighbours 2 Ta at 1.95–1.98 Å, 2 Ba at 2.78–2.93 Å
O ×2 at 0.5882 0.0000 0.8732; neighbours 2 Ta at 2.00 Å, 2 Ba at 2.68–2.92 Å
O ×2 at 0.5879 0.0000 0.3044; neighbours 2 Ta at 2.00 Å, 2 Ba at 2.70–2.90 Å
O ×2 at 0.9252 0.0000 0.1593; neighbours 2 Ta at 2.01 Å, 2 Ba at 2.66–2.71 Å
O ×2 at 0.9252 0.0000 0.6920; neighbours 2 Ta at 2.01 Å, 2 Ba at 2.64–2.73 Å
O ×4 at 0.7561 0.1335 0.9692; neighbours 2 Ta at 1.90–2.11 Å, 1 Mg at 2.18 Å
O ×4 at 0.7560 0.1334 0.5439; neighbours 2 Ta at 1.90–2.11 Å, 1 Mg at 2.18 Å
O ×4 at 0.3826 0.6637 0.3832; neighbours 2 Ta at 1.95 Å, 2 Ba at 2.93–3.63 Å
O ×4 at 0.4000 0.6994 0.9005; neighbours 2 Ta at 1.97 Å, 2 Ba at 3.08–3.15 Å
O ×4 at 0.5066 0.7526 0.2757; neighbours 2 Ta at 1.88–2.12 Å, 4 Ba at 3.15–3.39 Å
O ×4 at 0.5064 0.7532 0.7391; neighbours 2 Ta at 1.88–2.12 Å, 4 Ba at 3.17–3.37 Å
O ×2 at 0.2746 0.0000 0.7737; neighbours 2 Ta at 1.89–2.02 Å, 2 Ba at 2.65–3.53 Å
O ×2 at 0.2341 0.0000 0.2332; neighbours 2 Ta at 1.91–2.03 Å, 2 Ba at 2.75–3.47 Å
Volume 598.2 Å³ per formula unit, formation energy -3.244 eV/atom

---

### Ba10Mg3ZrTa6O30
Space group C2 (No. 5), 200 atoms in the conventional cell
Cell: a = 10.031 Å, b = 5.809 Å, c = 47.886 Å, β = 93.92 °
Ba ×4 at 0.6256 0.0504 0.8743; neighbours 12 O at 2.73–2.95 Å
Ba ×4 at 0.3251 0.0504 0.9749; neighbours 12 O at 2.90–2.92 Å
Ba ×4 at 0.0248 0.0505 0.0756; neighbours 12 O at 2.82–2.94 Å
Ba ×4 at 0.7251 0.0509 0.1796; neighbours 12 O at 2.59–3.17 Å
Ba ×4 at 0.4243 0.0511 0.2830; neighbours 12 O at 2.65–3.41 Å
Ba ×4 at 0.0757 0.0513 0.2351; neighbours 12 O at 2.52–3.50 Å
Ba ×4 at 0.1217 0.0484 0.3791; neighbours 12 O at 2.78–3.05 Å
Ba ×4 at 0.8200 0.0404 0.4744; neighbours 12 O at 2.74–3.08 Å
Ba ×4 at 0.7732 0.0519 0.3311; neighbours 12 O at 2.72–3.17 Å
Ba ×4 at 0.4680 0.0443 0.4252; neighbours 12 O at 2.82–3.12 Å
Mg ×4 at 0.7496 0.0513 0.2593; neighbours 6 O at 1.93–2.53 Å
Mg ×4 at 0.4465 0.0497 0.3542; neighbours 6 O at 2.05–2.21 Å
Mg ×4 at 0.1505 0.0572 0.4504; neighbours 6 O at 2.04–2.24 Å
Zr ×4 at 0.6503 0.0504 0.9500; neighbours 6 O at 2.10–2.12 Å
Ta ×4 at 0.9508 0.0505 0.8487; neighbours 6 O at 1.91–2.13 Å
Ta ×4 at 0.3006 0.0504 0.8995; neighbours 6 O at 2.01 Å
Ta ×2 at 0.0000 0.0504 0.0000; neighbours 6 O at 2.01 Å
Ta ×4 at 0.3992 0.0509 0.2031; neighbours 6 O at 1.83–2.29 Å
Ta ×4 at 0.0978 0.0510 0.3046; neighbours 6 O at 1.91–2.10 Å
Ta ×4 at 0.7952 0.0452 0.4017; neighbours 6 O at 1.96–2.02 Å
Ta ×2 at 0.5000 0.0182 0.5000; neighbours 6 O at 1.89–2.07 Å
O ×4 at 0.4701 0.0504 0.9244; neighbours 1 Ta at 2.01 Å, 1 Zr at 2.11 Å, 4 Ba at 2.90–2.95 Å
O ×4 at 0.3772 0.7982 0.8766; neighbours 2 Ta at 2.01–2.13 Å, 4 Ba at 2.82–3.17 Å
O ×4 at 0.2279 0.8084 0.9244; neighbours 1 Ta at 2.01 Å, 1 Zr at 2.12 Å, 4 Ba at 2.90–2.95 Å
O ×4 at 0.3772 0.3025 0.8766; neighbours 2 Ta at 2.01–2.13 Å, 4 Ba at 2.82–3.17 Å
O ×4 at 0.2279 0.2924 0.9244; neighbours 1 Ta at 2.01 Å, 1 Zr at 2.12 Å, 4 Ba at 2.90–2.95 Å
O ×4 at 0.1248 0.0504 0.8766; neighbours 2 Ta at 2.01–2.13 Å, 4 Ba at 2.82–3.17 Å
O ×4 at 0.1715 0.0504 0.0245; neighbours 1 Ta at 2.01 Å, 1 Zr at 2.10 Å, 4 Ba at 2.90–2.94 Å
O ×4 at 0.5738 0.3053 0.9755; neighbours 1 Ta at 2.02 Å, 1 Zr at 2.10 Å, 4 Ba at 2.90–2.94 Å
O ×4 at 0.5738 0.7954 0.9755; neighbours 1 Ta at 2.02 Å, 1 Zr at 2.10 Å, 4 Ba at 2.90–2.94 Å
O ×4 at 0.5680 0.0510 0.2204; neighbours 1 Ta at 1.84 Å, 1 Mg at 2.51 Å, 4 Ba at 2.59–3.41 Å
O ×4 at 0.4728 0.7994 0.1707; neighbours 2 Ta at 1.91–2.29 Å, 4 Ba at 2.73–3.49 Å
O ×4 at 0.4727 0.3020 0.1707; neighbours 2 Ta at 1.91–2.29 Å, 4 Ba at 2.73–3.50 Å
O ×4 at 0.3233 0.8068 0.2204; neighbours 1 Ta at 1.83 Å, 1 Mg at 2.53 Å, 4 Ba at 2.59–3.41 Å
O ×4 at 0.3232 0.2950 0.2204; neighbours 1 Ta at 1.83 Å, 1 Mg at 2.53 Å, 4 Ba at 2.60–3.41 Å
O ×4 at 0.2220 0.0507 0.1707; neighbours 2 Ta at 1.91–2.28 Å, 4 Ba at 2.73–3.50 Å
O ×4 at 0.2677 0.0511 0.3254; neighbours 1 Ta at 1.91 Å, 1 Mg at 2.19 Å, 4 Ba at 2.65–3.05 Å
O ×4 at 0.6683 0.3145 0.2759; neighbours 1 Mg at 1.93 Å, 1 Ta at 2.10 Å, 4 Ba at 2.52–3.17 Å
O ×4 at 0.6677 0.7891 0.2760; neighbours 1 Mg at 1.93 Å, 1 Ta at 2.10 Å, 4 Ba at 2.52–3.17 Å
O ×4 at 0.5236 0.3060 0.3252; neighbours 1 Ta at 1.91 Å, 1 Mg at 2.21 Å, 4 Ba at 2.65–3.04 Å
O ×4 at 0.5227 0.7943 0.3255; neighbours 1 Ta at 1.92 Å, 1 Mg at 2.19 Å, 4 Ba at 2.66–3.04 Å
O ×4 at 0.9304 0.0511 0.2759; neighbours 1 Mg at 1.93 Å, 1 Ta at 2.10 Å, 4 Ba at 2.52–3.17 Å
O ×4 at 0.9661 0.0490 0.4260; neighbours 1 Ta at 2.00 Å, 1 Mg at 2.12 Å, 4 Ba at 2.82–2.93 Å
O ×4 at 0.3701 0.3126 0.3769; neighbours 1 Ta at 1.98 Å, 1 Mg at 2.05 Å, 4 Ba at 2.72–2.93 Å
O ×4 at 0.2258 0.3001 0.4249; neighbours 1 Ta at 1.96 Å, 1 Mg at 2.04 Å, 4 Ba at 2.78–2.95 Å
O ×4 at 0.3669 0.7950 0.3779; neighbours 1 Ta at 2.01 Å, 1 Mg at 2.06 Å, 4 Ba at 2.76–2.93 Å
O ×4 at 0.2186 0.7843 0.4269; neighbours 1 Ta at 2.02 Å, 1 Mg at 2.08 Å, 4 Ba at 2.81–2.93 Å
O ×4 at 0.6267 0.0507 0.3774; neighbours 1 Ta at 1.99 Å, 1 Mg at 2.05 Å, 4 Ba at 2.74–2.92 Å
O ×4 at 0.5749 0.8124 0.4747; neighbours 1 Ta at 1.89 Å, 1 Mg at 2.06 Å, 4 Ba at 2.79–3.03 Å
O ×4 at 0.6712 0.0389 0.5234; neighbours 1 Ta at 1.99 Å, 1 Mg at 2.12 Å, 4 Ba at 2.87–2.92 Å
O ×4 at 0.5594 0.3121 0.4796; neighbours 1 Ta at 2.07 Å, 1 Mg at 2.24 Å, 4 Ba at 2.74–3.12 Å
Volume 695.9 Å³ per formula unit, formation energy -3.263 eV/atom

---

### BaMgTe2O7
Space group Ama2 (No. 40), 44 atoms in the conventional cell
Cell: a = 5.544 Å, b = 15.128 Å, c = 7.278 Å
Ba ×4 at 0.2500 0.2907 0.6279; neighbours 12 O at 2.77–3.57 Å
Mg ×4 at 0.2500 0.3823 0.1428; neighbours 5 O at 2.00–2.04 Å
Te ×4 at 0.7500 0.4263 0.8709; neighbours 4 O at 1.84–2.32 Å
Te ×4 at 0.7500 0.4221 0.3898; neighbours 6 O at 1.87–2.00 Å
O ×4 at 0.5000 0.5000 0.5042; neighbours 2 Te at 2.00 Å, 2 Ba at 3.57 Å
O ×4 at 0.7500 0.4855 0.1648; neighbours 2 Te at 1.90–2.32 Å, 1 Mg at 2.01 Å
O ×4 at 0.7500 0.3638 0.6304; neighbours 2 Te at 1.96–1.99 Å, 2 Ba at 2.98 Å
O ×8 at 0.0063 0.3563 0.9392; neighbours 1 Te at 1.84 Å, 1 Mg at 2.04 Å, 2 Ba at 2.82–2.97 Å
O ×8 at 0.5061 0.3439 0.3201; neighbours 1 Te at 1.87 Å, 1 Mg at 2.00 Å, 2 Ba at 2.77–2.82 Å
Volume 152.6 Å³ per formula unit, formation energy -2.051 eV/atom

---

### BaMgTiO3
Space group Cm (No. 8), 12 atoms in the conventional cell
Cell: a = 9.266 Å, b = 6.160 Å, c = 4.216 Å, β = 114.52 °
Ba ×2 at 0.0564 0.0000 0.9003; neighbours 7 O at 2.66–3.53 Å
Mg ×2 at 0.3435 0.0000 0.6657; neighbours 4 O at 1.97–2.17 Å
Ti ×2 at 0.5870 0.0000 0.4239; neighbours 3 O at 1.82 Å
O ×4 at 0.6855 0.2641 0.5156; neighbours 1 Ti at 1.83 Å, 1 Mg at 1.97 Å, 3 Ba at 2.77–3.53 Å
O ×2 at 0.3720 0.0000 0.1790; neighbours 1 Ti at 1.82 Å, 2 Mg at 2.07–2.17 Å, 1 Ba at 2.66 Å
Volume 109.5 Å³ per formula unit, formation energy -2.653 eV/atom

---

### Ba4MgTi3O10
Space group Pm (No. 6), 18 atoms in the conventional cell
Cell: a = 3.999 Å, b = 3.978 Å, c = 16.805 Å, β = 94.35 °
Ba ×1 at 0.9668 0.0000 0.0697; neighbours 6 O at 2.65–3.34 Å
Ba ×1 at 0.2696 0.5000 0.4264; neighbours 9 O at 2.67–2.87 Å
Ba ×1 at 0.8945 0.0000 0.8292; neighbours 12 O at 2.80–2.96 Å
Ba ×1 at 0.8203 0.0000 0.5962; neighbours 9 O at 2.70–2.82 Å
Mg ×1 at 0.5312 0.5000 0.2012; neighbours 3 O at 1.98–2.03 Å
Ti ×1 at 0.4305 0.5000 0.9449; neighbours 5 O at 1.85–2.02 Å
Ti ×1 at 0.3552 0.5000 0.7056; neighbours 6 O at 1.87–2.16 Å
Ti ×1 at 0.7622 0.0000 0.3176; neighbours 6 O at 1.78–2.22 Å
O ×1 at 0.7553 0.0000 0.4353; neighbours 1 Ti at 1.98 Å, 5 Ba at 2.70–2.87 Å
O ×1 at 0.3967 0.5000 0.8342; neighbours 2 Ti at 1.85–2.16 Å, 4 Ba at 2.82 Å
O ×1 at 0.9372 0.5000 0.9570; neighbours 2 Ti at 2.00–2.02 Å, 4 Ba at 2.74–2.92 Å
O ×1 at 0.4382 0.0000 0.9591; neighbours 2 Ti at 2.00 Å, 4 Ba at 2.71–2.96 Å
O ×1 at 0.8574 0.5000 0.7117; neighbours 2 Ti at 2.00 Å, 4 Ba at 2.78–2.80 Å
O ×1 at 0.3575 0.0000 0.7120; neighbours 2 Ti at 1.99 Å, 4 Ba at 2.79–2.80 Å
O ×1 at 0.2077 0.0000 0.3206; neighbours 2 Ti at 1.78–2.22 Å, 2 Ba at 2.67 Å
O ×1 at 0.7102 0.5000 0.3142; neighbours 1 Mg at 1.98 Å, 2 Ti at 2.00 Å, 2 Ba at 2.68–2.81 Å
O ×1 at 0.3200 0.5000 0.5939; neighbours 1 Ti at 1.87 Å, 5 Ba at 2.81 Å
O ×1 at 0.6363 0.0000 0.2007; neighbours 1 Ti at 1.99 Å, 2 Mg at 2.03 Å, 2 Ba at 2.65–3.34 Å
Volume 266.6 Å³ per formula unit, formation energy -3.111 eV/atom

---

### BaMgTiO3
Space group P4mm (No. 99), 6 atoms in the conventional cell
Cell: a = 3.841 Å, c = 6.283 Å
Ba ×1 at 0.5000 0.5000 0.0559; neighbours 8 O at 2.86–3.20 Å
Mg ×1 at 0.5000 0.5000 0.5205; neighbours 4 O at 1.95 Å
Ti ×1 at 0.0000 0.0000 0.6138; neighbours 5 O at 1.88–2.14 Å
O ×2 at 0.5000 0.0000 0.4632; neighbours 2 Mg at 1.95 Å, 2 Ti at 2.14 Å, 2 Ba at 3.20 Å
O ×1 at 0.0000 0.0000 0.9131; neighbours 1 Ti at 1.88 Å, 4 Ba at 2.86 Å
Volume 92.7 Å³ per formula unit, formation energy -2.457 eV/atom

---

### Ba2MgTiO4
Space group Pmmm (No. 47), 8 atoms in the conventional cell
Cell: a = 3.904 Å, b = 3.930 Å, c = 10.787 Å
Ba ×2 at 0.5000 0.0000 0.1808; neighbours 8 O at 2.76 Å
Mg ×1 at 0.5000 0.5000 0.5000
Ti ×1 at 0.0000 0.5000 0.0000; neighbours 6 O at 1.95–1.97 Å
O ×1 at 0.0000 0.0000 0.0000; neighbours 2 Ti at 1.96 Å, 4 Ba at 2.76 Å
O ×2 at 0.0000 0.5000 0.1824; neighbours 1 Ti at 1.97 Å, 4 Ba at 2.77 Å
O ×1 at 0.5000 0.5000 0.0000; neighbours 2 Ti at 1.95 Å, 4 Ba at 2.77 Å
Volume 165.5 Å³ per formula unit, formation energy -2.659 eV/atom

---

## Crystal structure

Ba2MgTiO4
Space group P4mm (No. 99), 8 atoms in the conventional cell
Cell: a = 3.782 Å, c = 10.910 Å
Ba ×1 at 0.0000 0.0000 0.0584; neighbours 4 O at 2.74 Å
Ba ×1 at 0.5000 0.5000 0.4643; neighbours 4 O at 2.76 Å
Mg ×1 at 0.5000 0.5000 0.8271; neighbours 5 O at 1.95–2.03 Å
Ti ×1 at 0.0000 0.0000 0.6975; neighbours 5 O at 1.86–2.01 Å
O ×2 at 0.5000 0.0000 0.7595; neighbours 2 Ti at 2.01 Å, 2 Mg at 2.03 Å
O ×1 at 0.5000 0.5000 0.0055; neighbours 1 Mg at 1.95 Å, 4 Ba at 2.74 Å
O ×1 at 0.0000 0.0000 0.5271; neighbours 1 Ti at 1.86 Å, 4 Ba at 2.76 Å
Volume 156.0 Å³ per formula unit, formation energy -2.764 eV/atom